## Crystal structures (calculated, ±6 kJ/mol per atom)

Na2IrN2
Space group P-3m1 (No. 164), 5 atoms in the conventional cell
Cell: a = 3.178 Å, c = 8.536 Å
Na ×2; neighbours 3 N at 2.36 Å
Ir ×1; neighbours 6 N at 2.09 Å
N ×2; neighbours 3 Ir at 2.09 Å, 3 Na at 2.36 Å
Volume 74.7 Å³ per formula unit, formation energy 171 kJ/mol

K2Cr2U2H2O17
Space group P-1 (No. 2), 100 atoms in the conventional cell
Cell: a = 9.446 Å, b = 13.230 Å, c = 13.528 Å, α = 71.70 °, β = 89.94 °, γ = 90.00 °
K ×2; neighbours 7 O at 2.64–3.38 Å
K ×2; neighbours 7 O at 2.64–3.38 Å
K ×2; neighbours 11 O at 2.69–3.46 Å
K ×2; neighbours 11 O at 2.69–3.46 Å
U ×2; neighbours 7 O at 1.79–2.35 Å
U ×2; neighbours 7 O at 1.79–2.35 Å
U ×2; neighbours 7 O at 1.79–2.39 Å
U ×2; neighbours 7 O at 1.79–2.39 Å
Cr ×2; neighbours 4 O at 1.60–1.68 Å
Cr ×2; neighbours 4 O at 1.60–1.68 Å
Cr ×2; neighbours 4 O at 1.59–1.68 Å
Cr ×2; neighbours 4 O at 1.59–1.68 Å
H ×2; neighbours 1 O at 0.97 Å
H ×2; neighbours 1 O at 0.97 Å
H ×2; neighbours 1 O at 0.97 Å
H ×2; neighbours 1 O at 0.97 Å
O ×2; neighbours 1 U at 1.81 Å, 2 K at 2.84 Å
O ×2; neighbours 1 U at 1.81 Å, 2 K at 2.84–2.85 Å
O ×2; neighbours 1 U at 1.79 Å, 2 K at 2.93–3.46 Å
O ×2; neighbours 1 U at 1.79 Å, 2 K at 2.93–3.46 Å
O ×2; neighbours 1 U at 1.81 Å, 1 K at 2.89 Å
O ×2; neighbours 1 U at 1.81 Å, 1 K at 2.89 Å
O ×2; neighbours 1 U at 1.79 Å, 2 K at 2.94–3.27 Å
O ×2; neighbours 1 U at 1.79 Å, 2 K at 2.94–3.28 Å
O ×2; neighbours 1 Cr at 1.66 Å, 1 U at 2.39 Å, 1 K at 3.26 Å
O ×2; neighbours 1 Cr at 1.66 Å, 1 U at 2.39 Å, 1 K at 3.26 Å
O ×2; neighbours 1 Cr at 1.68 Å, 1 U at 2.35 Å
O ×2; neighbours 1 Cr at 1.68 Å, 1 U at 2.35 Å
O ×2; neighbours 1 Cr at 1.67 Å, 1 U at 2.34 Å, 1 K at 3.06 Å
O ×2; neighbours 1 Cr at 1.67 Å, 1 U at 2.34 Å, 1 K at 3.06 Å
O ×2; neighbours 1 Cr at 1.60 Å, 2 K at 2.85–2.88 Å
O ×2; neighbours 1 Cr at 1.60 Å, 2 K at 2.85–2.88 Å
O ×2; neighbours 1 Cr at 1.66 Å, 1 U at 2.29 Å
O ×2; neighbours 1 Cr at 1.66 Å, 1 U at 2.29 Å
O ×2; neighbours 1 Cr at 1.68 Å, 1 U at 2.30 Å, 1 K at 2.92 Å
O ×2; neighbours 1 Cr at 1.68 Å, 1 U at 2.30 Å, 1 K at 2.92 Å
O ×2; neighbours 1 Cr at 1.65 Å, 1 U at 2.29 Å, 1 K at 3.38 Å
O ×2; neighbours 1 Cr at 1.65 Å, 1 U at 2.29 Å, 1 K at 3.38 Å
O ×2; neighbours 1 Cr at 1.59 Å, 1 K at 2.69 Å
O ×2; neighbours 1 Cr at 1.59 Å, 1 K at 2.69 Å
O ×2; neighbours 1 O at 1.48 Å, 2 U at 2.32 Å, 1 K at 2.69 Å
O ×2; neighbours 1 O at 1.48 Å, 2 U at 2.32 Å, 1 K at 2.69 Å
O ×2; neighbours 1 O at 1.48 Å, 2 U at 2.32–2.34 Å, 1 K at 3.00 Å
O ×2; neighbours 1 O at 1.48 Å, 2 U at 2.32–2.34 Å, 1 K at 3.00 Å
O ×2; neighbours 1 K at 3.17 Å
O ×2; neighbours 1 K at 3.17 Å
O ×2; neighbours 1 O at 1.21 Å
O ×2; neighbours 1 O at 1.21 Å
O ×2; neighbours 2 H at 0.97 Å, 1 K at 2.64 Å
O ×2; neighbours 2 H at 0.97 Å, 1 K at 2.64 Å
Volume 401.3 Å³ per formula unit, formation energy −4578 kJ/mol

TbNi10Si2
Space group Immm (No. 71), 26 atoms in the conventional cell
Cell: a = 4.708 Å, b = 8.024 Å, c = 8.349 Å
Tb ×2; neighbours 18 Ni at 2.82–3.13 Å, 2 Si at 2.90 Å, 2 Tb at 4.71 Å
Si ×4; neighbours 12 Ni at 2.36–2.93 Å, 1 Si at 2.55 Å, 1 Tb at 2.90 Å
Ni ×4; neighbours 2 Si at 2.36 Å, 8 Ni at 2.40–2.75 Å, 2 Tb at 3.10 Å
Ni ×4; neighbours 8 Ni at 2.34–2.75 Å, 2 Si at 2.57 Å, 2 Tb at 3.00 Å
Ni ×8; neighbours 8 Ni at 2.34–2.53 Å, 2 Si at 2.46 Å, 2 Tb at 3.13 Å
Ni ×4; neighbours 9 Ni at 2.39–2.60 Å, 1 Tb at 2.82 Å, 4 Si at 2.93 Å
Volume 157.7 Å³ per formula unit, formation energy −331 kJ/mol